Relaxed crystal structures (calculated, ±0.03 eV per atom)

Ag3AsS3
Space group R3c (No. 161), 42 atoms in the conventional cell
Cell: a = 10.714 Å, c = 8.780 Å
Ag ×18; neighbours 3 S at 2.43–2.80 Å
As ×6; neighbours 3 S at 2.27 Å
S ×18; neighbours 1 As at 2.27 Å, 3 Ag at 2.43–2.80 Å
Volume 145.5 Å³ per formula unit, formation energy -1.12 eV per formula unit
Same arrangement of atoms: Ag3SbS3

---

RbTlS2
Space group C2/c (No. 15), 64 atoms in the conventional cell
Cell: a = 11.152 Å, b = 11.152 Å, c = 15.593 Å, β = 100.40 °
Rb ×8; neighbours 8 S at 3.32–4.06 Å
Rb ×8; neighbours 8 S at 3.26–4.06 Å
Tl ×8; neighbours 4 S at 2.50 Å
Tl ×8; neighbours 4 S at 2.50 Å
S ×8; neighbours 2 Tl at 2.51 Å, 4 Rb at 3.38–3.47 Å
S ×8; neighbours 2 Tl at 2.50 Å, 4 Rb at 3.26–4.06 Å
S ×4; neighbours 2 Tl at 2.51 Å, 4 Rb at 3.37–3.46 Å
S ×8; neighbours 2 Tl at 2.51 Å, 4 Rb at 3.27–4.06 Å
S ×4; neighbours 2 Tl at 2.51 Å, 4 Rb at 3.39–3.47 Å
Volume 119.2 Å³ per formula unit, formation energy -3.13 eV per formula unit


Relaxed crystal structures (±5 kJ/mol per atom)

Ti2WPt
Space group Pm (No. 6), 4 atoms in the conventional cell
Cell: a = 2.739 Å, b = 4.505 Å, c = 5.155 Å, β = 101.74 °
Ti ×1 at 0.6126 0.5000 0.0027; neighbours 4 Pt at 2.62–3.16 Å, 4 W at 2.69–3.15 Å, 6 Ti at 2.74–3.12 Å
Ti ×1 at 0.8763 0.0000 0.7523; neighbours 4 W at 2.60–3.23 Å, 6 Ti at 2.74–3.12 Å, 4 Pt at 2.74–3.13 Å
Pt ×1 at 0.1309 0.5000 0.5075; neighbours 8 Ti at 2.62–3.16 Å, 2 Pt at 2.74 Å, 4 W at 2.80–3.17 Å
W ×1 at 0.3802 0.0000 0.2375; neighbours 8 Ti at 2.60–3.23 Å, 2 W at 2.74 Å, 4 Pt at 2.80–3.17 Å
Volume 62.3 Å³ per formula unit, formation energy -110 kJ/mol

MgSb4O10
Space group C2 (No. 5), 30 atoms in the conventional cell
Cell: a = 5.322 Å, b = 14.605 Å, c = 4.632 Å, β = 90.63 °
Mg ×2 at 0.0000 0.5033 0.5000; neighbours 6 O at 2.03–2.07 Å
Sb ×2 at 0.0000 0.6870 0.0000; neighbours 6 O at 1.96–2.04 Å
Sb ×2 at 0.5000 0.3927 0.5000; neighbours 6 O at 1.93–2.04 Å
Sb ×2 at 0.0000 0.3214 0.0000; neighbours 6 O at 2.06–2.40 Å
Sb ×2 at 0.5000 0.6059 0.5000; neighbours 6 O at 1.98–2.06 Å
O ×4 at 0.3648 0.2939 0.2372; neighbours 3 Sb at 2.02–2.26 Å
O ×4 at 0.6818 0.6930 0.7562; neighbours 3 Sb at 1.98–2.40 Å
O ×4 at 0.8096 0.4024 0.2899; neighbours 2 Sb at 1.93–2.06 Å, 1 Mg at 2.03 Å
O ×4 at 0.3398 0.5017 0.2915; neighbours 2 Sb at 1.99–2.04 Å, 1 Mg at 2.06 Å
O ×4 at 0.8217 0.6038 0.2582; neighbours 2 Sb at 1.96–2.06 Å, 1 Mg at 2.07 Å
Volume 180.0 Å³ per formula unit, formation energy -2416 kJ/mol